Crystal structures (calculated, ±0.03 eV/atom)

ScOF
Space group P4/nmm (No. 129), 6 atoms in the conventional cell, origin choice 2
Cell: a = 3.582 Å, c = 5.094 Å
Sc ×2 at 0.7500 0.7500 0.7072
O ×2 at 0.2500 0.7500 0.5000
F ×2 at 0.7500 0.2500 0.0000
Volume 32.7 Å³ per formula unit, formation energy -4.059 eV/atom
Same arrangement of atoms: YbOF, YOF, CeOF, LaOF

---

SeOF2
Space group Pca2_1 (No. 29), 16 atoms in the conventional cell
Cell: a = 5.564 Å, b = 7.428 Å, c = 6.172 Å
Se ×4 at 0.9634 0.3106 0.7570
O ×4 at 0.7424 0.4121 0.3914
F ×4 at 0.6267 0.7845 0.9664
F ×4 at 0.3281 0.8920 0.7032
Volume 63.8 Å³ per formula unit, formation energy -1.438 eV/atom

---

Sm2SeOF2
Space group P6_3/m (No. 176), 36 atoms in the conventional cell
Cell: a = 13.534 Å, c = 3.800 Å
Sm ×6 at 0.8803 0.4834 0.2500
Sm ×6 at 0.7656 0.7105 0.2500
Se ×6 at 0.5128 0.7945 0.2500
O ×6 at 0.5717 0.5872 0.2500
F ×6 at 0.7912 0.8989 0.2500
F ×6 at 0.9324 0.6840 0.2500
Volume 100.4 Å³ per formula unit, formation energy -3.673 eV/atom
Same arrangement of atoms: Nd2SeOF2, Tb2SeOF2, Gd2SeOF2, Dy2SeOF2

---

TmSeO3F
Space group P2_1/c (No. 14), 24 atoms in the conventional cell
Cell: a = 6.503 Å, b = 6.830 Å, c = 7.103 Å, β = 99.01 °
Tm ×4 at 0.1412 0.8610 0.3253
Se ×4 at 0.6471 0.8822 0.2103
O ×4 at 0.8247 0.4674 0.8506
O ×4 at 0.1765 0.1958 0.2813
O ×4 at 0.4875 0.8141 0.3621
F ×4 at 0.1662 0.6168 0.5250
Volume 77.9 Å³ per formula unit, formation energy -2.646 eV/atom